## Relaxed crystal structures (computed, ±0.05 eV per atom)

CuH20C6N2Cl4
Space group P2_1/c (No. 14), 132 atoms in the conventional cell
Cell: a = 7.992 Å, b = 13.896 Å, c = 12.449 Å, β = 96.27 °
Cu ×4 at 0.7805 0.1076 0.7335; neighbours 4 Cl at 2.24–2.26 Å
H ×4 at 0.0771 0.9916 0.8518; neighbours 1 N at 1.03 Å
H ×4 at 0.4564 0.1529 0.5504; neighbours 1 N at 1.03 Å
H ×4 at 0.3577 0.9807 0.9424; neighbours 1 C at 1.09 Å
H ×4 at 0.3505 0.0304 0.8095; neighbours 1 C at 1.09 Å
H ×4 at 0.4102 0.9080 0.8326; neighbours 1 C at 1.09 Å
H ×4 at 0.9882 0.8299 0.8820; neighbours 1 C at 1.08 Å
H ×4 at 0.2023 0.7937 0.8874; neighbours 1 C at 1.09 Å
H ×4 at 0.1376 0.8741 0.9875; neighbours 1 C at 1.09 Å
H ×4 at 0.1376 0.9755 0.6711; neighbours 1 C at 1.09 Å
H ×4 at 0.1857 0.8513 0.6982; neighbours 1 C at 1.09 Å
H ×4 at 0.9777 0.8952 0.7049; neighbours 1 C at 1.09 Å
H ×4 at 0.5282 0.1527 0.3700; neighbours 1 C at 1.08 Å
H ×4 at 0.3121 0.1691 0.3229; neighbours 1 C at 1.09 Å
H ×4 at 0.3794 0.0601 0.3909; neighbours 1 C at 1.09 Å
H ×4 at 0.3798 0.3147 0.5693; neighbours 1 C at 1.09 Å
H ×4 at 0.3157 0.3185 0.4273; neighbours 1 C at 1.09 Å
H ×4 at 0.5313 0.2990 0.4747; neighbours 1 C at 1.09 Å
H ×4 at 0.1904 0.1819 0.6016; neighbours 1 C at 1.09 Å
H ×4 at 0.1762 0.0831 0.5097; neighbours 1 C at 1.09 Å
H ×4 at 0.1100 0.2001 0.4633; neighbours 1 C at 1.09 Å
C ×4 at 0.3312 0.9662 0.8563; neighbours 3 H at 1.09 Å, 1 N at 1.48 Å
C ×4 at 0.1177 0.8519 0.9033; neighbours 3 H at 1.08 Å, 1 N at 1.48 Å
C ×4 at 0.1107 0.9128 0.7183; neighbours 3 H at 1.09 Å, 1 N at 1.48 Å
C ×4 at 0.4002 0.1372 0.3857; neighbours 3 H at 1.08 Å, 1 N at 1.48 Å
C ×4 at 0.4022 0.2865 0.4908; neighbours 3 H at 1.09 Å, 1 N at 1.48 Å
C ×4 at 0.1991 0.1600 0.5186; neighbours 3 H at 1.09 Å, 1 N at 1.49 Å
N ×4 at 0.1531 0.9352 0.8345; neighbours 1 H at 1.03 Å, 3 C at 1.48 Å
N ×4 at 0.3715 0.1812 0.4905; neighbours 1 H at 1.03 Å, 3 C at 1.48 Å
Cl ×4 at 0.0432 0.1579 0.7893; neighbours 1 Cu at 2.25 Å
Cl ×4 at 0.7837 0.1030 0.5526; neighbours 1 Cu at 2.26 Å
Cl ×4 at 0.7619 0.9920 0.8594; neighbours 1 Cu at 2.26 Å
Cl ×4 at 0.5276 0.1766 0.7333; neighbours 1 Cu at 2.24 Å
Volume 343.6 Å³ per formula unit, formation energy -11.35 eV per formula unit

---

Na7Zn3NbSi3S3O24
Space group P1 (No. 1), 123 atoms in the conventional cell
Cell: a = 8.859 Å, b = 8.910 Å, c = 22.104 Å, α = 87.04 °, β = 87.98 °, γ = 60.79 °
Na: neighbours 5 to 8 O at 2.19–3.05 Å
Nb: neighbours 6 O at 1.84–2.30 Å
Zn: neighbours 4 to 5 O at 1.88–2.32 Å
Si: neighbours 4 O at 1.58–1.73 Å
S: neighbours 4 O at 1.43–1.54 Å
O: neighbours 0 to 1 Si at 1.58–1.73 Å, 0 to 2 Zn at 1.88–2.32 Å, 0 to 4 Na at 2.19–3.05 Å, 0 to 1 S at 1.43–1.54 Å, 0 to 1 Nb at 1.84–2.30 Å
Volume 506.9 Å³ per formula unit, formation energy -91.98 eV per formula unit

---

Ca3Sn
Space group Pm-3m (No. 221), 4 atoms in the conventional cell
Cell: a = 4.990 Å
Ca ×3 at 0.0000 0.5000 0.5000; neighbours 8 Ca at 3.53 Å, 4 Sn at 3.53 Å
Sn ×1 at 0.0000 0.0000 0.0000; neighbours 12 Ca at 3.53 Å
Volume 124.2 Å³ per formula unit, formation energy -1.88 eV per formula unit

---

TiZnHg2
Space group P4/mmm (No. 123), 4 atoms in the conventional cell
Cell: a = 4.231 Å, c = 4.004 Å
Ti ×1 at 0.0000 0.0000 0.0000; neighbours 8 Hg at 2.91 Å, 4 Zn at 2.99 Å
Zn ×1 at 0.5000 0.5000 0.0000; neighbours 8 Hg at 2.91 Å, 4 Ti at 2.99 Å
Hg ×2 at 0.5000 0.0000 0.5000; neighbours 4 Zn at 2.91 Å, 4 Ti at 2.91 Å, 4 Hg at 2.99 Å
Volume 71.7 Å³ per formula unit, formation energy -0.55 eV per formula unit

---

CdCo2O4
Space group Fd-3m (No. 227), 56 atoms in the conventional cell, origin choice 2
Cell: a = 8.322 Å
Cd ×8 at 0.1250 0.6250 0.6250; neighbours 4 O at 2.10 Å
Co ×16 at 0.2500 0.5000 0.2500; neighbours 6 O at 1.92 Å
O ×32 at 0.2707 0.2707 0.2707; neighbours 3 Co at 1.92 Å, 1 Cd at 2.10 Å
Volume 72.0 Å³ per formula unit, formation energy -9.28 eV per formula unit

---

BaCaEuNbO6
Space group F-43m (No. 216), 40 atoms in the conventional cell
Cell: a = 8.289 Å
Ba ×4 at 0.2500 0.2500 0.2500; neighbours 12 O at 2.93 Å
Ca ×4 at 0.5000 0.0000 0.0000; neighbours 6 O at 2.19 Å
Eu ×4 at 0.7500 0.7500 0.7500; neighbours 12 O at 2.93 Å
Nb ×4 at 0.0000 0.5000 0.5000; neighbours 6 O at 1.96 Å
O ×24 at 0.0000 0.7362 0.5000; neighbours 1 Nb at 1.96 Å, 1 Ca at 2.19 Å, 2 Ba at 2.93 Å, 2 Eu at 2.93 Å
Volume 142.4 Å³ per formula unit, formation energy -30.26 eV per formula unit